# Relaxed crystal structures (computed, ±0.7 kcal/mol per atom)

Pr6O11
Space group P-1 (No. 2), 68 atoms in the conventional cell
Cell: a = 6.677 Å, b = 11.591 Å, c = 12.670 Å, α = 90.01 °, β = 100.27 °, γ = 90.12 °
Pr ×2 at 0.5022 0.5813 0.2536; neighbours 8 O at 2.17–2.58 Å
Pr ×2 at 0.2519 0.5864 0.5024; neighbours 8 O at 2.35–2.52 Å
Pr ×2 at 0.7602 0.7504 0.4968; neighbours 8 O at 2.32–2.67 Å
Pr ×2 at 0.7489 0.5812 0.9980; neighbours 8 O at 2.35–2.57 Å
Pr ×2 at 0.7543 0.9167 0.9959; neighbours 8 O at 2.33–2.62 Å
Pr ×2 at 0.0076 0.2621 0.7513; neighbours 7 O at 2.22–2.28 Å
Pr ×2 at 0.7406 0.0848 0.4818; neighbours 7 O at 2.29–2.51 Å
Pr ×2 at 0.4701 0.0843 0.7549; neighbours 7 O at 2.15–2.47 Å
Pr ×2 at 0.2531 0.7493 0.0168; neighbours 7 O at 2.25–2.39 Å
Pr ×2 at 0.5331 0.7465 0.7489; neighbours 7 O at 2.17–2.50 Å
Pr ×2 at 0.9971 0.5717 0.7458; neighbours 7 O at 2.22–2.29 Å
Pr ×2 at 0.9990 0.9168 0.7515; neighbours 6 O at 2.17–2.26 Å
O ×2 at 0.9208 0.9332 0.5768; neighbours 4 Pr at 2.19–2.51 Å
O ×2 at 0.5308 0.9230 0.4148; neighbours 4 Pr at 2.15–2.62 Å
O ×2 at 0.9239 0.2341 0.5705; neighbours 4 Pr at 2.28–2.49 Å
O ×2 at 0.3093 0.2522 0.6949; neighbours 4 Pr at 2.26–2.39 Å
O ×2 at 0.1374 0.0844 0.7946; neighbours 4 Pr at 2.18–2.62 Å
O ×2 at 0.7020 0.9363 0.7971; neighbours 4 Pr at 2.17–2.50 Å
O ×2 at 0.4694 0.7511 0.5733; neighbours 4 Pr at 2.19–2.47 Å
O ×2 at 0.3029 0.8956 0.7103; neighbours 4 Pr at 2.20–2.47 Å
O ×2 at 0.4384 0.5922 0.0733; neighbours 4 Pr at 2.25–2.45 Å
O ×2 at 0.3001 0.7683 0.2014; neighbours 4 Pr at 2.27–2.58 Å
O ×2 at 0.5379 0.0870 0.9277; neighbours 4 Pr at 2.16–2.51 Å
O ×2 at 0.9334 0.7465 0.0659; neighbours 4 Pr at 2.28–2.40 Å
O ×2 at 0.0828 0.9014 0.9321; neighbours 4 Pr at 2.26–2.48 Å
O ×2 at 0.1334 0.2516 0.2896; neighbours 4 Pr at 2.17–2.67 Å
O ×2 at 0.4352 0.4226 0.5725; neighbours 4 Pr at 2.17–2.46 Å
O ×2 at 0.3080 0.4211 0.1950; neighbours 4 Pr at 2.27–2.41 Å
O ×2 at 0.9217 0.4018 0.0722; neighbours 4 Pr at 2.29–2.52 Å
O ×2 at 0.0618 0.4163 0.4355; neighbours 4 Pr at 2.27–2.41 Å
O ×2 at 0.1843 0.5863 0.3107; neighbours 4 Pr at 2.24–2.39 Å
O ×2 at 0.6953 0.3965 0.2960; neighbours 4 Pr at 2.24–2.52 Å
O ×2 at 0.8149 0.5805 0.1932; neighbours 4 Pr at 2.22–2.43 Å
O ×2 at 0.4711 0.2470 0.0804; neighbours 4 Pr at 2.17–2.57 Å
Volume 241.2 Å³ per formula unit, formation energy −1347 kcal/mol

PrO3
Space group P2_1/m (No. 11), 8 atoms in the conventional cell
Cell: a = 3.993 Å, b = 3.970 Å, c = 5.858 Å, β = 93.26 °
Pr ×2 at 0.2730 0.7500 0.7168; neighbours 11 O at 2.21–3.06 Å
O ×2 at 0.8383 0.7500 0.0910; neighbours 1 O at 1.45 Å, 4 Pr at 2.34–3.06 Å
O ×2 at 0.4827 0.7500 0.1303; neighbours 1 O at 1.45 Å, 3 Pr at 2.37–2.52 Å
O ×2 at 0.7623 0.7500 0.5491; neighbours 4 Pr at 2.21–2.52 Å
Volume 46.4 Å³ per formula unit, formation energy −211 kcal/mol

Pr2O3
Space group P-3m1 (No. 164), 5 atoms in the conventional cell
Cell: a = 3.834 Å, c = 5.966 Å
Pr ×2 at 0.6667 0.3333 0.7552; neighbours 7 O at 2.30–2.65 Å
O ×2 at 0.6667 0.3333 0.3521; neighbours 4 Pr at 2.30–2.40 Å
O ×1 at 0.0000 0.0000 0.0000; neighbours 6 Pr at 2.65 Å
Volume 76.0 Å³ per formula unit, formation energy −430 kcal/mol

# Relaxed crystal structure

### Pr9O16
Space group P-1 (No. 2), 25 atoms in the conventional cell
Cell: a = 6.644 Å, b = 6.690 Å, c = 8.657 Å, α = 75.16 °, β = 82.62 °, γ = 80.20 °
Pr ×2 at 0.6606 0.3211 0.6667; neighbours 8 O at 2.37–2.59 Å
Pr ×2 at 0.4129 0.2351 0.1006; neighbours 7 O at 2.32–2.50 Å
Pr ×2 at 0.2272 0.1254 0.5289; neighbours 7 O at 2.25–2.49 Å
Pr ×1 at 0.0000 0.0000 0.0000; neighbours 6 O at 2.18–2.25 Å
Pr ×2 at 0.1107 0.5220 0.7706; neighbours 7 O at 2.17–2.47 Å
O ×2 at 0.0592 0.2919 0.0408; neighbours 4 Pr at 2.18–2.47 Å
O ×2 at 0.7966 0.6091 0.7049; neighbours 4 Pr at 2.18–2.38 Å
O ×2 at 0.5339 0.0013 0.6549; neighbours 4 Pr at 2.31–2.46 Å
O ×2 at 0.6718 0.5924 0.4257; neighbours 4 Pr at 2.25–2.39 Å
O ×2 at 0.1262 0.8112 0.5579; neighbours 4 Pr at 2.26–2.51 Å
O ×2 at 0.9686 0.8051 0.2539; neighbours 4 Pr at 2.25–2.59 Å
O ×2 at 0.6806 0.0904 0.9436; neighbours 4 Pr at 2.19–2.50 Å
O ×2 at 0.4084 0.4986 0.8560; neighbours 4 Pr at 2.17–2.55 Å
Volume 365.1 Å³ per formula unit, formation energy -2018 kcal/mol